Lowest-energy products of mixtures of solids, 0 K (calculated, from a machine-learned potential)

Li2O + Nb: no products of lower energy found
5 Ce2S3 + 4 Ag2S ⟶ 8 Ag + Ce10S19   -0.41 ± 1.3 eV
ZrF4 + Ir: no products of lower energy found

* * *

LiO2 polymorphs (±7 meV/atom)

a) R-3m, 28.5 Å³ per formula unit, energy above the lowest 936 meV/atom; a = 3.241 Å, c = 9.410 Å
   Li (0.333, 0.667, 0.167): 8 O at 2.12–2.13 Å
   O (0.667, 0.333, 0.058): 4 Li at 2.12–2.13 Å
b) Pnnm, 27.0 Å³ per formula unit, energy above the lowest 0 meV/atom; a = 4.047 Å, b = 4.815 Å, c = 2.771 Å
   Li (0.000, 0.000, 0.500): 6 O at 2.03–2.11 Å
   O (0.122, 0.592, 0.500): 1 O at 1.33 Å, 3 Li at 2.03–2.11 Å
c) P-1, 30.0 Å³ per formula unit, energy above the lowest 4 meV/atom; a = 3.542 Å, b = 4.052 Å, c = 4.863 Å, α = 65.7 °, β = 75.0 °, γ = 72.9 °
   Li (0.246, 0.215, 0.245): 5 O at 1.95–2.14 Å
   O (0.869, 0.702, 0.164): 1 O at 1.33 Å, 2 Li at 1.98–2.01 Å
   O (0.192, 0.029, 0.731): 1 O at 1.33 Å, 3 Li at 1.95–2.14 Å

* * *

Solid-state reactions, energies at 0 K

3 Li2O + 2 AlCl3 ⟶ 6 LiCl + Al2O3   -9.54 ± 0.3 eV
Na2Se + 2 KF ⟶ 2 NaF + K2Se   -0.21 ± 0.2 eV
MgCl2 + CdF2 ⟶ MgF2 + CdCl2   -1.79 ± 0.04 eV

* * *

LiO8 polymorphs

1) P-1, 148.0 Å³ per formula unit, relative energy 0 meV/atom; a = 3.548 Å, b = 6.187 Å, c = 6.951 Å, α = 101.3 °, β = 95.5 °, γ = 95.1 °
   Li: 4 O at 1.90 Å
   O: 1 O at 1.20–1.35 Å, 0 to 2 Li at 1.90 Å

2) C2/m, 121.8 Å³ per formula unit, relative energy 67 meV/atom; a = 10.418 Å, b = 6.115 Å, c = 4.112 Å, β = 111.6 °
   Li: 6 O at 1.99–2.32 Å
   O: 1 O at 1.21–1.25 Å, 0 to 1 Li at 1.99–2.32 Å

3) P1, 151.3 Å³ per formula unit, relative energy 2 meV/atom; a = 3.548 Å, b = 6.588 Å, c = 7.040 Å, α = 67.8 °, β = 85.1 °, γ = 83.7 °
   Li: 4 O at 1.90 Å
   O: 1 O at 1.20–1.36 Å, 0 to 2 Li at 1.90 Å

* * *

Solid-state reactions, energies at 0 K

3 Li2O + 2 YBr3 = 6 LiBr + Y2O3   -521 ± 30 kJ/mol
2 K3N + 3 MgF2 = 6 KF + Mg3N2   -836 ± 60 kJ/mol
Li2Te + CdF2 = 2 LiF + CdTe   -289 ± 17 kJ/mol
2 Na2Te + HfI4 = 4 NaI + HfTe2   -307 ± 30 kJ/mol
2 Nd2S3 + 3 HfF4 = 4 NdF3 + 3 HfS2   -182 ± 60 kJ/mol
3 BaBr2 + 2 NdI3 = 3 BaI2 + 2 NdBr3   -84 ± 12 kJ/mol
ZrF4 + HfBr4 = ZrBr4 + HfF4   -11 ± 7 kJ/mol
4 LuN + 3 HfI4 = 4 LuI3 + Hf3N4   -386 ± 80 kJ/mol

* * *

Li2O + CdCl2 = 2 LiCl + CdO   -20 ± 2 kcal/mol
4 K3N + 3 ZrF4 = 12 KF + Zr3N4   -703 ± 20 kcal/mol
3 MgTe + Nd2O3 = 3 MgO + Nd2Te3   -51 ± 8 kcal/mol